## Crystal structure (computed, ±0.03 eV/atom)

### Sr3Ca5Co4Fe4O24
Space group P1 (No. 1), 40 atoms in the conventional cell
Cell: a = 7.523 Å, b = 7.530 Å, c = 7.531 Å, α = 89.98 °, β = 89.92 °, γ = 89.91 °
Sr ×1 at 0.2438 0.7487 0.7605; neighbours 12 O at 2.49–3.03 Å
Sr ×1 at 0.7411 0.7501 0.7553; neighbours 12 O at 2.45–3.02 Å
Sr ×1 at 0.7445 0.7515 0.2589; neighbours 12 O at 2.46–3.08 Å
Ca ×1 at 0.2567 0.2470 0.7358; neighbours 12 O at 2.37–3.12 Å
Ca ×1 at 0.7609 0.2490 0.7358; neighbours 12 O at 2.39–3.02 Å
Ca ×1 at 0.2363 0.7505 0.2629; neighbours 12 O at 2.37–3.07 Å
Ca ×1 at 0.2638 0.2499 0.2421; neighbours 12 O at 2.36–2.96 Å
Ca ×1 at 0.7641 0.2510 0.2362; neighbours 12 O at 2.41–3.03 Å
Fe ×1 at 0.0019 0.0025 0.0015; neighbours 6 O at 1.87–1.91 Å
Fe ×1 at 0.4985 0.0028 0.0008; neighbours 6 O at 1.85–1.93 Å
Fe ×1 at 0.0020 0.4964 0.0017; neighbours 6 O at 1.85–1.94 Å
Fe ×1 at 0.9999 0.0027 0.4987; neighbours 6 O at 1.84–1.94 Å
Co ×1 at 0.4989 0.4954 0.0007; neighbours 6 O at 1.80–1.99 Å
Co ×1 at 0.4993 0.0036 0.4988; neighbours 6 O at 1.88–1.93 Å
Co ×1 at 0.0003 0.4970 0.4993; neighbours 6 O at 1.81–1.96 Å
Co ×1 at 0.4994 0.4976 0.4988; neighbours 6 O at 1.87–2.00 Å
O ×1 at 0.0281 0.0256 0.7531; neighbours 2 Fe at 1.89–1.94 Å, 2 Ca at 2.40–2.62 Å, 2 Sr at 2.64–3.00 Å
O ×1 at 0.4731 0.9865 0.7514; neighbours 1 Fe at 1.89 Å, 1 Co at 1.92 Å, 2 Sr at 2.49–2.69 Å, 2 Ca at 2.55–2.94 Å
O ×1 at 0.0311 0.4722 0.7563; neighbours 1 Fe at 1.87 Å, 1 Co at 1.96 Å, 2 Ca at 2.40–2.64 Å, 2 Sr at 2.63–3.02 Å
O ×1 at 0.4786 0.5108 0.7634; neighbours 2 Co at 1.80–2.00 Å, 2 Sr at 2.51–2.68 Å, 2 Ca at 2.61–2.90 Å
O ×1 at 0.9741 0.9862 0.2474; neighbours 2 Fe at 1.87–1.91 Å, 1 Sr at 2.47 Å, 3 Ca at 2.54–2.95 Å
O ×1 at 0.5295 0.0335 0.2482; neighbours 1 Fe at 1.89 Å, 1 Co at 1.91 Å, 3 Ca at 2.41–3.07 Å, 1 Sr at 2.67 Å
O ×1 at 0.9716 0.5133 0.2448; neighbours 1 Fe at 1.85 Å, 1 Co at 1.93 Å, 1 Sr at 2.48 Å, 3 Ca at 2.52–2.96 Å
O ×1 at 0.5252 0.4730 0.2370; neighbours 2 Co at 1.80–1.99 Å, 3 Ca at 2.45–3.02 Å, 1 Sr at 2.68 Å
O ×1 at 0.9735 0.7516 0.9836; neighbours 2 Fe at 1.91–1.94 Å, 3 Sr at 2.45–2.69 Å, 1 Ca at 2.89 Å
O ×1 at 0.5243 0.7576 0.0171; neighbours 1 Fe at 1.86 Å, 1 Co at 1.99 Å, 3 Sr at 2.46–2.86 Å, 1 Ca at 2.85 Å
O ×1 at 0.0361 0.2478 0.0268; neighbours 2 Fe at 1.88–1.90 Å, 4 Ca at 2.36–3.02 Å
O ×1 at 0.4546 0.2436 0.9799; neighbours 1 Fe at 1.85 Å, 1 Co at 1.93 Å, 4 Ca at 2.37–3.03 Å
O ×1 at 0.0199 0.7558 0.5114; neighbours 1 Fe at 1.87 Å, 1 Co at 1.96 Å, 1 Ca at 2.48 Å, 3 Sr at 2.52–2.81 Å
O ×1 at 0.4791 0.7494 0.4798; neighbours 2 Co at 1.91–1.93 Å, 1 Ca at 2.45 Å, 3 Sr at 2.60–2.86 Å
O ×1 at 0.9738 0.2451 0.4800; neighbours 1 Fe at 1.84 Å, 1 Co at 1.91 Å, 4 Ca at 2.42–2.87 Å
O ×1 at 0.5152 0.2513 0.5222; neighbours 2 Co at 1.87 Å, 4 Ca at 2.45–2.85 Å
O ×1 at 0.2482 0.9679 0.0351; neighbours 2 Fe at 1.89–1.92 Å, 3 Ca at 2.37–3.08 Å, 1 Sr at 2.65 Å
O ×1 at 0.7517 0.0386 0.9740; neighbours 2 Fe at 1.91–1.93 Å, 2 Ca at 2.39–2.54 Å, 2 Sr at 2.73–3.05 Å
O ×1 at 0.2449 0.5323 0.0368; neighbours 1 Fe at 1.87 Å, 1 Co at 1.95 Å, 3 Ca at 2.37–3.12 Å, 1 Sr at 2.64 Å
O ×1 at 0.7570 0.4603 0.9720; neighbours 1 Fe at 1.88 Å, 1 Co at 1.97 Å, 2 Ca at 2.39–2.54 Å, 2 Sr at 2.73–3.08 Å
O ×1 at 0.2492 0.0260 0.4696; neighbours 1 Fe at 1.90 Å, 1 Co at 1.90 Å, 3 Ca at 2.41–2.61 Å, 1 Sr at 3.03 Å
O ×1 at 0.7500 0.9857 0.5261; neighbours 1 Fe at 1.90 Å, 1 Co at 1.90 Å, 2 Sr at 2.48–2.68 Å, 2 Ca at 2.54–2.96 Å
O ×1 at 0.2394 0.4784 0.4733; neighbours 2 Co at 1.81–1.97 Å, 3 Ca at 2.45–2.64 Å, 1 Sr at 2.97 Å
O ×1 at 0.7604 0.5119 0.5231; neighbours 2 Co at 1.82–1.97 Å, 2 Sr at 2.51–2.69 Å, 2 Ca at 2.55–2.92 Å
Volume 426.6 Å³ per formula unit, formation energy -2.060 eV/atom


## Crystal structures (±1.2 kcal/mol per atom)

### LiH20C8ClO4
Space group C2/c (No. 15), 136 atoms in the conventional cell
Cell: a = 12.717 Å, b = 7.692 Å, c = 11.796 Å, β = 94.21 °
Li ×4 at 0.0000 0.0550 0.2500; neighbours 4 O at 2.05 Å, 1 Cl at 2.37 Å
H ×8 at 0.0799 0.2123 0.9625; neighbours 1 C at 1.09 Å
H ×8 at 0.1091 0.3489 0.0831; neighbours 1 C at 1.10 Å
H ×8 at 0.8367 0.2803 0.0954; neighbours 1 C at 1.09 Å
H ×8 at 0.9384 0.4392 0.1078; neighbours 1 C at 1.09 Å
H ×8 at 0.9063 0.3352 0.9738; neighbours 1 C at 1.09 Å
H ×8 at 0.7419 0.6176 0.0844; neighbours 1 C at 1.10 Å
H ×8 at 0.6410 0.4553 0.0768; neighbours 1 C at 1.09 Å
H ×8 at 0.7207 0.4964 0.3745; neighbours 1 C at 1.09 Å
H ×8 at 0.7242 0.3532 0.2570; neighbours 1 C at 1.09 Å
H ×8 at 0.8127 0.5351 0.2699; neighbours 1 C at 1.09 Å
C ×8 at 0.0850 0.2180 0.0555; neighbours 2 H at 1.09 Å, 1 O at 1.42 Å, 1 C at 1.50 Å
C ×8 at 0.9125 0.3178 0.0661; neighbours 3 H at 1.09 Å, 1 O at 1.42 Å
C ×8 at 0.6618 0.5864 0.1068; neighbours 2 H at 1.09 Å, 1 O at 1.42 Å, 1 C at 1.50 Å
C ×8 at 0.7336 0.4880 0.2844; neighbours 3 H at 1.09 Å, 1 O at 1.42 Å
Cl ×4 at 0.0000 0.7464 0.2500; neighbours 1 Li at 2.37 Å
O ×8 at 0.9848 0.1815 0.0964; neighbours 2 C at 1.42 Å, 1 Li at 2.05 Å
O ×8 at 0.6562 0.5949 0.2262; neighbours 2 C at 1.42 Å, 1 Li at 2.05 Å
Volume 287.7 Å³ per formula unit, formation energy -358 kcal/mol

### ZnTi2O4
Space group P-1 (No. 2), 14 atoms in the conventional cell
Cell: a = 2.927 Å, b = 7.254 Å, c = 7.498 Å, α = 81.93 °, β = 80.63 °, γ = 79.99 °
Ti ×2 at 0.6554 0.6862 0.0354; neighbours 6 O at 1.91–2.06 Å
Ti ×2 at 0.1500 0.0042 0.6867; neighbours 6 O at 1.91–2.06 Å
Zn ×2 at 0.6841 0.5860 0.5995; neighbours 2 O at 2.01 Å, 1 Zn at 2.46 Å
O ×2 at 0.8415 0.1828 0.1072; neighbours 3 Ti at 1.91–1.98 Å
O ×2 at 0.4532 0.8412 0.2289; neighbours 3 Ti at 1.91–1.98 Å
O ×2 at 0.1875 0.5124 0.1455; neighbours 1 Zn at 2.02 Å, 3 Ti at 2.02–2.06 Å
O ×2 at 0.7691 0.8583 0.5691; neighbours 1 Zn at 2.01 Å, 3 Ti at 2.03–2.06 Å
Volume 76.8 Å³ per formula unit, formation energy -445 kcal/mol

### PrAgAl2
Space group R-3m (No. 166), 36 atoms in the conventional cell
Cell: a = 5.630 Å, c = 26.651 Å
Pr ×6 at 0.3333 0.6667 0.8084; neighbours 9 Al at 3.23–3.32 Å, 3 Ag at 3.32 Å, 4 Pr at 3.51–3.78 Å
Pr ×3 at 0.0000 0.0000 0.0000; neighbours 6 Ag at 3.25 Å, 12 Al at 3.57 Å, 2 Pr at 3.78 Å
Al ×18 at 0.8361 0.1639 0.7491; neighbours 3 Ag at 2.70–2.79 Å, 4 Al at 2.77–2.86 Å, 5 Pr at 3.23–3.57 Å
Ag ×6 at 0.6667 0.3333 0.6688; neighbours 6 Al at 2.70–2.76 Å, 3 Pr at 3.25 Å, 3 Ag at 3.25 Å
Ag ×3 at 0.6667 0.3333 0.8333; neighbours 6 Al at 2.79 Å, 6 Pr at 3.32 Å
Volume 81.3 Å³ per formula unit, formation energy -41 kcal/mol
Same arrangement of atoms: YbCuAl2

### K2Cr4O13
Space group Pc (No. 7), 38 atoms in the conventional cell
Cell: a = 8.564 Å, b = 7.418 Å, c = 9.251 Å, β = 93.00 °
K ×2 at 0.8112 0.5993 0.2430; neighbours 11 O at 2.73–3.29 Å
K ×2 at 0.5382 0.1031 0.1043; neighbours 11 O at 2.73–3.51 Å
Cr ×2 at 0.5180 0.5644 0.9660; neighbours 4 O at 1.61–1.84 Å
Cr ×2 at 0.1709 0.5601 0.0116; neighbours 4 O at 1.58–1.76 Å
Cr ×2 at 0.1834 0.8913 0.2461; neighbours 4 O at 1.58–1.78 Å
Cr ×2 at 0.8535 0.0729 0.3702; neighbours 4 O at 1.61–1.83 Å
O ×2 at 0.5274 0.7377 0.0714; neighbours 1 Cr at 1.61 Å, 2 K at 2.73–3.01 Å
O ×2 at 0.3407 0.4367 0.0030; neighbours 2 Cr at 1.72–1.84 Å, 1 K at 3.11 Å
O ×2 at 0.6651 0.4320 0.0011; neighbours 1 Cr at 1.62 Å, 3 K at 2.76–2.86 Å
O ×2 at 0.5126 0.6224 0.7983; neighbours 1 Cr at 1.61 Å, 2 K at 2.73–3.11 Å
O ×2 at 0.0235 0.4309 0.9894; neighbours 1 Cr at 1.59 Å, 2 K at 2.85–3.29 Å
O ×2 at 0.1682 0.7076 0.8877; neighbours 1 Cr at 1.58 Å
O ×2 at 0.1640 0.6659 0.1813; neighbours 2 Cr at 1.76–1.78 Å, 1 K at 3.14 Å
O ×2 at 0.3413 0.9070 0.3438; neighbours 1 Cr at 1.59 Å, 2 K at 2.87–3.20 Å
O ×2 at 0.1948 0.0275 0.1156; neighbours 1 Cr at 1.58 Å, 1 K at 3.00 Å
O ×2 at 0.8677 0.1560 0.5314; neighbours 1 Cr at 1.61 Å, 2 K at 2.73–3.51 Å
O ×2 at 0.8399 0.2298 0.2503; neighbours 1 Cr at 1.61 Å, 2 K at 2.75–3.00 Å
O ×2 at 0.0239 0.9305 0.3436; neighbours 2 Cr at 1.70–1.83 Å, 1 K at 3.17 Å
O ×2 at 0.7022 0.9423 0.3513; neighbours 1 Cr at 1.62 Å, 3 K at 2.81–2.91 Å
Volume 293.4 Å³ per formula unit, formation energy -773 kcal/mol

### Mg7NbH16
Space group Fm-3m (No. 225), 96 atoms in the conventional cell
Cell: a = 9.289 Å
Mg ×24 at 0.7500 0.7500 0.0000; neighbours 8 H at 2.00–2.04 Å
Mg ×4 at 0.0000 0.5000 0.0000; neighbours 8 H at 2.06 Å
Nb ×4 at 0.0000 0.0000 0.0000; neighbours 8 H at 1.93 Å
H ×32 at 0.6199 0.1199 0.3801; neighbours 1 Nb at 1.93 Å, 3 Mg at 2.04 Å
H ×32 at 0.8722 0.3722 0.1278; neighbours 4 Mg at 2.00–2.06 Å
Volume 200.3 Å³ per formula unit, formation energy -101 kcal/mol
Same arrangement of atoms: Mg7VH16

### LaReB
Space group P-6m2 (No. 187), 3 atoms in the conventional cell
Cell: a = 3.764 Å, c = 4.465 Å
La ×1 at 0.0000 0.0000 0.5000; neighbours 6 Re at 3.12 Å, 6 B at 3.12 Å, 8 La at 3.76–4.47 Å
Re ×1 at 0.3333 0.6667 0.0000; neighbours 3 B at 2.17 Å, 6 La at 3.12 Å, 6 Re at 3.76 Å
B ×1 at 0.6667 0.3333 0.0000; neighbours 3 Re at 2.17 Å, 6 La at 3.12 Å
Volume 54.8 Å³ per formula unit, formation energy 7 kcal/mol